## Solid-state reactions, energies at 0 K (calculated)

2 LiI + ZnF2 → 2 LiF + ZnI2   −33 ± 1.2 kcal/mol
3 CsF + LaI3 → 3 CsI + LaF3   −103 ± 1.7 kcal/mol
Na3N + GdCl3 → 3 NaCl + GdN   −153 ± 6 kcal/mol